# Crystal structures (computed, ±3 kJ/mol per atom)

### Li4Cr3Fe2V3O16
Space group P1 (No. 1), 28 atoms in the conventional cell
Cell: a = 5.748 Å, b = 5.759 Å, c = 9.487 Å, α = 89.27 °, β = 88.67 °, γ = 60.51 °
Li ×1 at 0.3075 0.3326 0.8985; neighbours 4 O at 1.89–1.96 Å
Li ×1 at 0.0247 0.9978 0.9936; neighbours 4 O at 1.77–1.91 Å
Li ×1 at 0.9969 0.0166 0.4940; neighbours 4 O at 1.77–1.93 Å
Li ×1 at 0.6647 0.6484 0.3980; neighbours 4 O at 1.90–1.95 Å
V ×1 at 0.7852 0.3583 0.7259; neighbours 6 O at 1.72–2.20 Å, 1 V at 2.82 Å
V ×1 at 0.1907 0.1635 0.2279; neighbours 6 O at 1.76–2.09 Å
V ×1 at 0.3291 0.8683 0.7098; neighbours 6 O at 1.78–2.15 Å, 1 V at 2.82 Å
Cr ×1 at 0.6709 0.1656 0.2089; neighbours 6 O at 1.95–2.04 Å
Cr ×1 at 0.1799 0.6539 0.2101; neighbours 6 O at 1.95–2.03 Å
Cr ×1 at 0.8322 0.8272 0.7106; neighbours 6 O at 1.94–2.03 Å
Fe ×1 at 0.3398 0.3521 0.5001; neighbours 6 O at 1.93–2.33 Å
Fe ×1 at 0.6905 0.6606 0.0048; neighbours 6 O at 1.90–2.38 Å
O ×1 at 0.6745 0.1656 0.5982; neighbours 1 Li at 1.88 Å, 1 Fe at 1.93 Å, 1 V at 1.97 Å, 1 Cr at 2.00 Å
O ×1 at 0.4818 0.4698 0.3376; neighbours 1 Li at 1.90 Å, 2 Cr at 1.96 Å, 1 Fe at 1.99 Å
O ×1 at 0.3348 0.3161 0.1034; neighbours 1 V at 1.87 Å, 1 Li at 1.95 Å, 2 Cr at 1.98 Å
O ×1 at 0.0100 0.9973 0.3075; neighbours 1 Li at 1.77 Å, 1 V at 1.87 Å, 2 Cr at 1.95 Å
O ×1 at 0.9887 0.0109 0.8080; neighbours 1 Li at 1.77 Å, 2 V at 1.92 Å, 1 Cr at 1.94 Å
O ×1 at 0.1699 0.6886 0.6007; neighbours 1 Li at 1.93 Å, 1 Fe at 1.94 Å, 1 Cr at 1.97 Å, 1 V at 2.00 Å
O ×1 at 0.4781 0.0171 0.3313; neighbours 1 V at 1.76 Å, 1 Li at 1.95 Å, 1 Cr at 2.04 Å, 1 Fe at 2.33 Å
O ×1 at 0.0355 0.4609 0.3335; neighbours 1 V at 1.80 Å, 1 Li at 1.94 Å, 1 Cr at 2.03 Å, 1 Fe at 2.23 Å
O ×1 at 0.8526 0.8347 0.0966; neighbours 1 Fe at 1.90 Å, 1 Li at 1.91 Å, 2 Cr at 1.97 Å
O ×1 at 0.1587 0.1789 0.6005; neighbours 2 V at 1.87–2.20 Å, 1 Li at 1.92 Å, 1 Fe at 1.98 Å
O ×1 at 0.9495 0.5215 0.8377; neighbours 1 Li at 1.89 Å, 1 Cr at 1.96 Å, 1 V at 1.96 Å, 1 Fe at 2.03 Å
O ×1 at 0.4960 0.9625 0.8331; neighbours 1 V at 1.78 Å, 1 Li at 1.96 Å, 1 Cr at 2.03 Å, 1 Fe at 2.24 Å
O ×1 at 0.6607 0.6683 0.6018; neighbours 1 Li at 1.94 Å, 2 V at 1.95 Å, 1 Cr at 1.96 Å
O ×1 at 0.8544 0.3196 0.1014; neighbours 1 Li at 1.91 Å, 1 Fe at 1.94 Å, 1 Cr at 1.95 Å, 1 V at 2.09 Å
O ×1 at 0.5040 0.5070 0.8326; neighbours 2 V at 1.72–2.15 Å, 1 Li at 1.93 Å, 1 Fe at 2.38 Å
O ×1 at 0.3390 0.8360 0.1019; neighbours 1 Li at 1.90 Å, 1 Cr at 1.97 Å, 1 Fe at 1.97 Å, 1 V at 2.03 Å
Volume 273.3 Å³ per formula unit, formation energy −6147 kJ/mol

---

### Li4Co3Fe2Sn3O16
Space group P1 (No. 1), 28 atoms in the conventional cell
Cell: a = 5.876 Å, b = 5.888 Å, c = 9.426 Å, α = 89.35 °, β = 89.42 °, γ = 60.37 °
Li ×1 at 0.3262 0.3196 0.1134; neighbours 4 O at 1.91–2.06 Å
Li ×1 at 0.0296 0.0319 0.0095; neighbours 4 O at 1.73–2.15 Å
Li ×1 at 0.0174 0.0104 0.4987; neighbours 4 O at 1.74–1.96 Å
Li ×1 at 0.6607 0.6619 0.6014; neighbours 4 O at 1.88–1.99 Å
Fe ×1 at 0.3277 0.3340 0.5016; neighbours 6 O at 1.98–2.13 Å
Fe ×1 at 0.6602 0.6624 0.0106; neighbours 6 O at 1.99–2.12 Å
Co ×1 at 0.1688 0.1706 0.7834; neighbours 6 O at 1.89–2.00 Å
Co ×1 at 0.3397 0.8268 0.2862; neighbours 6 O at 1.91–2.00 Å
Co ×1 at 0.8296 0.3370 0.2872; neighbours 6 O at 1.89–1.94 Å
Sn ×1 at 0.1666 0.6623 0.7863; neighbours 6 O at 2.02–2.06 Å
Sn ×1 at 0.6609 0.1680 0.7859; neighbours 6 O at 2.02–2.06 Å
Sn ×1 at 0.8305 0.8295 0.2853; neighbours 6 O at 2.01–2.08 Å
O ×1 at 0.1680 0.6777 0.4037; neighbours 1 Li at 1.93 Å, 1 Co at 1.96 Å, 1 Fe at 1.98 Å, 1 Sn at 2.06 Å
O ×1 at 0.4811 0.4831 0.6537; neighbours 1 Li at 1.88 Å, 2 Sn at 2.04 Å, 1 Fe at 2.12 Å
O ×1 at 0.3223 0.3234 0.9004; neighbours 1 Co at 1.92 Å, 1 Li at 2.01 Å, 2 Sn at 2.03 Å
O ×1 at 0.0086 0.0100 0.6836; neighbours 1 Li at 1.74 Å, 1 Co at 1.89 Å, 2 Sn at 2.02 Å
O ×1 at 0.0092 0.0090 0.1917; neighbours 1 Li at 1.73 Å, 2 Co at 1.91 Å, 1 Sn at 2.01 Å
O ×1 at 0.6785 0.1710 0.4021; neighbours 1 Co at 1.93 Å, 1 Li at 1.96 Å, 1 Fe at 2.02 Å, 1 Sn at 2.08 Å
O ×1 at 0.0326 0.4708 0.6604; neighbours 1 Co at 1.92 Å, 1 Li at 1.98 Å, 1 Sn at 2.06 Å, 1 Fe at 2.12 Å
O ×1 at 0.4688 0.0350 0.6594; neighbours 1 Co at 1.92 Å, 1 Li at 1.99 Å, 1 Sn at 2.06 Å, 1 Fe at 2.13 Å
O ×1 at 0.8395 0.8405 0.9129; neighbours 1 Fe at 2.03 Å, 2 Sn at 2.05 Å, 1 Li at 2.15 Å
O ×1 at 0.1607 0.1680 0.3874; neighbours 1 Li at 1.85 Å, 2 Co at 1.94–2.00 Å, 1 Fe at 2.02 Å
O ×1 at 0.5059 0.9561 0.1603; neighbours 1 Co at 1.91 Å, 1 Li at 1.91 Å, 1 Sn at 2.05 Å, 1 Fe at 2.07 Å
O ×1 at 0.9591 0.5004 0.1620; neighbours 1 Co at 1.89 Å, 1 Li at 1.93 Å, 1 Sn at 2.06 Å, 1 Fe at 2.10 Å
O ×1 at 0.6567 0.6540 0.3924; neighbours 2 Co at 1.91 Å, 1 Li at 1.97 Å, 1 Sn at 2.03 Å
O ×1 at 0.3297 0.8426 0.8992; neighbours 1 Li at 1.87 Å, 1 Fe at 1.99 Å, 1 Co at 2.00 Å, 1 Sn at 2.06 Å
O ×1 at 0.5199 0.5132 0.1746; neighbours 2 Co at 1.91–1.93 Å, 1 Li at 2.06 Å, 1 Fe at 2.12 Å
O ×1 at 0.8414 0.3310 0.8990; neighbours 1 Li at 1.86 Å, 1 Co at 1.99 Å, 1 Fe at 2.00 Å, 1 Sn at 2.06 Å
Volume 283.4 Å³ per formula unit, formation energy −4719 kJ/mol

---

### KLiSb3O8
Space group P1 (No. 1), 39 atoms in the conventional cell
Cell: a = 8.325 Å, b = 9.394 Å, c = 9.598 Å, α = 110.96 °, β = 109.75 °, γ = 103.45 °
K ×1 at 0.2293 0.0363 0.1636; neighbours 7 O at 2.54–3.21 Å
K ×1 at 0.4822 0.9213 0.5460; neighbours 5 O at 2.55–3.20 Å
K ×1 at 0.0156 0.1596 0.8598; neighbours 6 O at 2.56–3.08 Å
Li ×1 at 0.5046 0.2368 0.9650; neighbours 4 O at 1.94–2.09 Å
Li ×1 at 0.7442 0.1360 0.0602; neighbours 3 O at 1.82–2.05 Å
Li ×1 at 0.2095 0.6175 0.9888; neighbours 5 O at 1.95–2.44 Å
Sb ×1 at 0.8205 0.4973 0.0036; neighbours 6 O at 1.86–2.10 Å
Sb ×1 at 0.3581 0.8137 0.8328; neighbours 6 O at 1.87–2.16 Å
Sb ×1 at 0.6488 0.7993 0.1406; neighbours 6 O at 1.93–2.13 Å
Sb ×1 at 0.9487 0.1373 0.4187; neighbours 5 O at 1.89–1.96 Å
Sb ×1 at 0.4224 0.5008 0.2453; neighbours 3 O at 1.87–2.02 Å
Sb ×1 at 0.7006 0.3401 0.5733; neighbours 5 O at 1.83–2.07 Å
Sb ×1 at 0.3278 0.4041 0.6909; neighbours 5 O at 2.00–2.22 Å
Sb ×1 at 0.7461 0.7028 0.7718; neighbours 5 O at 1.82–2.09 Å
Sb ×1 at 0.9892 0.7355 0.5580; neighbours 3 O at 1.97–2.08 Å
O ×1 at 0.2235 0.7112 0.5799; neighbours 2 Sb at 1.97–2.02 Å, 1 K at 2.76 Å
O ×1 at 0.7643 0.9415 0.3883; neighbours 2 Sb at 1.96–1.99 Å, 1 K at 3.20 Å
O ×1 at 0.1334 0.8651 0.8068; neighbours 2 Sb at 1.98 Å, 2 K at 2.93–3.08 Å
O ×1 at 0.7824 0.3428 0.0797; neighbours 2 Li at 1.82–1.99 Å, 1 Sb at 1.86 Å
O ×1 at 0.4510 0.6187 0.1139; neighbours 2 Sb at 1.94–1.99 Å, 1 Li at 1.96 Å
O ×1 at 0.8382 0.5708 0.6117; neighbours 3 Sb at 2.03–2.09 Å
O ×1 at 0.5145 0.0133 0.8651; neighbours 1 Sb at 1.87 Å, 2 Li at 1.87–2.01 Å, 1 K at 2.76 Å
O ×1 at 0.1203 0.2024 0.6502; neighbours 2 Sb at 1.96–2.05 Å, 1 K at 2.56 Å
O ×1 at 0.3751 0.2834 0.0993; neighbours 1 Sb at 1.87 Å, 1 Li at 1.94 Å, 2 K at 2.72 Å
O ×1 at 0.7647 0.8626 0.7053; neighbours 1 Sb at 1.82 Å, 2 K at 2.57–2.64 Å
O ×1 at 0.1048 0.5935 0.1371; neighbours 1 O at 1.47 Å, 1 Li at 1.95 Å, 1 Sb at 2.05 Å
O ×1 at 0.9148 0.6879 0.9481; neighbours 2 Sb at 1.87–2.10 Å, 1 K at 3.06 Å
O ×1 at 0.1479 0.4465 0.1210; neighbours 1 O at 1.47 Å, 1 Sb at 2.02 Å, 1 Li at 2.44 Å, 1 K at 2.59 Å
O ×1 at 0.5475 0.4804 0.6187; neighbours 3 Sb at 1.95–2.22 Å
O ×1 at 0.8403 0.3633 0.7905; neighbours 2 Sb at 1.91–2.07 Å, 1 K at 2.79 Å
O ×1 at 0.5853 0.7345 0.8862; neighbours 3 Sb at 2.01–2.16 Å
O ×1 at 0.8121 0.6853 0.1748; neighbours 2 Sb at 1.93–1.97 Å
O ×1 at 0.4456 0.8749 0.0729; neighbours 2 Sb at 1.97 Å, 1 Li at 2.38 Å, 1 K at 2.77 Å
O ×1 at 0.8283 0.2858 0.4404; neighbours 2 Sb at 1.89–1.93 Å
O ×1 at 0.5396 0.3929 0.8582; neighbours 2 Sb at 2.00–2.03 Å, 1 Li at 2.09 Å
O ×1 at 0.2293 0.5760 0.7825; neighbours 1 Li at 1.95 Å, 2 Sb at 2.03 Å
O ×1 at 0.1712 0.2758 0.4323; neighbours 2 Sb at 1.93–2.06 Å, 1 K at 3.02 Å
O ×1 at 0.8419 0.0051 0.1745; neighbours 2 Sb at 1.95–2.04 Å, 1 Li at 2.05 Å, 1 K at 3.21 Å
O ×1 at 0.4903 0.1478 0.4577; neighbours 1 Sb at 1.83 Å, 2 K at 2.54 Å
Volume 201.3 Å³ per formula unit, formation energy −1881 kJ/mol


# Crystal structures (±0.05 eV/atom)

### Ba2ZrO6
Space group Cm (No. 8), 18 atoms in the conventional cell
Cell: a = 5.724 Å, b = 5.613 Å, c = 8.889 Å, β = 90.94 °
Ba ×2 at 0.4990 0.5000 0.8438; neighbours 11 O at 2.71–3.60 Å
Ba ×2 at 0.4973 0.5000 0.2598; neighbours 12 O at 2.69–3.58 Å
Zr ×2 at 0.0021 0.5000 0.5288; neighbours 5 O at 1.91–2.09 Å
O ×2 at 0.0108 0.5000 0.7436; neighbours 1 Zr at 1.91 Å, 4 Ba at 2.92–3.08 Å
O ×2 at 0.9250 0.5000 0.0924; neighbours 2 O at 1.47 Å, 7 Ba at 2.89–3.60 Å
O ×4 at 0.7508 0.2496 0.4631; neighbours 2 Zr at 2.09 Å, 2 Ba at 2.69 Å
O ×4 at 0.7823 0.7081 0.0525; neighbours 1 O at 1.47 Å, 4 Ba at 2.71–2.78 Å
Volume 142.8 Å³ per formula unit, formation energy -2.604 eV/atom

### MnOF
Space group Pmn2_1 (No. 31), 6 atoms in the conventional cell
Cell: a = 3.728 Å, b = 5.581 Å, c = 3.149 Å
Mn ×2 at 0.0000 0.1660 0.7593; neighbours 2 F at 1.87–2.09 Å, 4 O at 1.93–2.28 Å
O ×2 at 0.0000 0.9151 0.1877; neighbours 4 Mn at 1.93–2.28 Å
F ×2 at 0.0000 0.3805 0.3029; neighbours 2 Mn at 1.87–2.09 Å
Volume 32.8 Å³ per formula unit, formation energy -2.293 eV/atom

### BaMg30BiO32
Space group P-1 (No. 2), 64 atoms in the conventional cell
Cell: a = 8.576 Å, b = 8.592 Å, c = 8.659 Å, α = 90.64 °, β = 90.13 °, γ = 90.05 °
Ba ×1 at 0.0000 0.0000 0.0000; neighbours 6 O at 2.37–2.41 Å
Mg ×1 at 0.0000 0.5000 0.0000; neighbours 6 O at 1.92–2.25 Å
Mg ×1 at 0.5000 0.0000 0.0000; neighbours 6 O at 1.92–2.25 Å
Mg ×1 at 0.0000 0.0000 0.5000; neighbours 6 O at 1.92–2.18 Å
Mg ×1 at 0.0000 0.5000 0.5000; neighbours 6 O at 2.08–2.11 Å
Mg ×1 at 0.5000 0.0000 0.5000; neighbours 6 O at 2.08–2.11 Å
Mg ×1 at 0.5000 0.5000 0.5000; neighbours 6 O at 1.91–2.18 Å
Mg ×2 at 0.7480 0.2505 0.0014; neighbours 6 O at 2.13–2.18 Å
Mg ×2 at 0.7473 0.7488 0.9979; neighbours 6 O at 2.14–2.17 Å
Mg ×2 at 0.7503 0.2499 0.5002; neighbours 6 O at 2.14–2.17 Å
Mg ×2 at 0.7501 0.7499 0.4997; neighbours 6 O at 2.14–2.17 Å
Mg ×2 at 0.0004 0.2578 0.7427; neighbours 6 O at 2.09–2.22 Å
Mg ×2 at 0.0001 0.7438 0.7400; neighbours 6 O at 2.09–2.27 Å
Mg ×2 at 0.5004 0.2488 0.7425; neighbours 6 O at 2.08–2.39 Å
Mg ×2 at 0.5002 0.7571 0.7403; neighbours 6 O at 2.10–2.17 Å
Mg ×2 at 0.7433 0.0012 0.7408; neighbours 6 O at 2.09–2.25 Å
Mg ×2 at 0.7544 0.5016 0.7418; neighbours 6 O at 2.10–2.21 Å
Mg ×2 at 0.2571 0.0014 0.7414; neighbours 6 O at 2.08–2.24 Å
Mg ×2 at 0.2468 0.5018 0.7420; neighbours 6 O at 2.09–2.27 Å
Bi ×1 at 0.5000 0.5000 0.0000; neighbours 6 O at 2.30–2.42 Å
O ×2 at 0.0006 0.0033 0.7219; neighbours 5 Mg at 1.92–2.24 Å, 1 Ba at 2.41 Å
O ×2 at 0.0007 0.5007 0.7407; neighbours 6 Mg at 2.08–2.25 Å
O ×2 at 0.5001 0.0037 0.7398; neighbours 6 Mg at 2.08–2.25 Å
O ×2 at 0.5024 0.5122 0.7206; neighbours 5 Mg at 1.91–2.27 Å, 1 Bi at 2.42 Å
O ×2 at 0.7484 0.2510 0.7507; neighbours 6 Mg at 2.13–2.17 Å
O ×2 at 0.7534 0.7524 0.7483; neighbours 6 Mg at 2.12–2.17 Å
O ×2 at 0.2525 0.2523 0.7512; neighbours 6 Mg at 2.13–2.17 Å
O ×2 at 0.2470 0.7515 0.7486; neighbours 6 Mg at 2.12–2.17 Å
O ×2 at 0.0006 0.2762 0.9984; neighbours 5 Mg at 1.92–2.27 Å, 1 Ba at 2.37 Å
O ×2 at 0.5012 0.2295 0.0173; neighbours 5 Mg at 1.98–2.39 Å, 1 Bi at 2.33 Å
O ×2 at 0.0001 0.2543 0.5010; neighbours 6 Mg at 2.09–2.18 Å
O ×2 at 0.5001 0.2462 0.5021; neighbours 6 Mg at 2.08–2.18 Å
O ×2 at 0.7240 0.9994 0.0004; neighbours 5 Mg at 1.92–2.25 Å, 1 Ba at 2.37 Å
O ×2 at 0.7680 0.4988 0.9965; neighbours 5 Mg at 1.99–2.27 Å, 1 Bi at 2.30 Å
O ×2 at 0.7461 0.9999 0.4998; neighbours 6 Mg at 2.09–2.18 Å
O ×2 at 0.7538 0.4999 0.4996; neighbours 6 Mg at 2.09–2.18 Å
Volume 637.9 Å³ per formula unit, formation energy -2.876 eV/atom

### Li3RuN2
Space group Ia-3 (No. 206), 96 atoms in the conventional cell
Cell: a = 9.638 Å
Li ×48 at 0.8730 0.8979 0.3647; neighbours 4 N at 2.02–2.20 Å
Ru ×16 at 0.1331 0.8669 0.3669; neighbours 4 N at 1.95–2.05 Å
N ×8 at 0.7500 0.2500 0.7500; neighbours 2 Ru at 1.95 Å, 6 Li at 2.16 Å
N ×24 at 0.7500 0.4838 0.0000; neighbours 6 Li at 2.02–2.20 Å, 2 Ru at 2.05 Å
Volume 55.9 Å³ per formula unit, formation energy -0.147 eV/atom